# Mixtures of solids and their lowest-energy products at 0 K (computed)

Sb2Se3 + Sc2Se3: no products of lower energy found
ZnBr2 + CdBr2: no products of lower energy found
BaCl2 + Ti: no products of lower energy found
Yb2S3 + In2S3: no products of lower energy found
PbI2 + 2 Na → Pb + 2 NaI   -4.20 ± 0.1 eV
3 EuO + 3 Pd → Eu2O3 + EuPd3   -1.28 ± 0.18 eV
2 Yb2S3 + Mo → MoS2 + 4 YbS   -1.50 ± 0.4 eV
KBr + Zn: no products of lower energy found
MgCl2 + OsCl4: no products of lower energy found
PbSe + Hg: no products of lower energy found

---

Sb2Se3 + TiSe2: no products of lower energy found
RuF3 + CrF3: no products of lower energy found
WF6 + CuF2: no products of lower energy found
CuCl2 + 2 Tl -> Cu + 2 TlCl   -1.93 ± 0.1 eV
3 Hg2I2 + 2 Ce -> 6 Hg + 2 CeI3   -10.04 ± 0.3 eV
Sr3N2 + AcN: no products of lower energy found

---

# Relaxed crystal structures (±5 kJ/mol per atom)

### SbSeCl9
Space group P2_1/m (No. 11), 44 atoms in the conventional cell
Cell: a = 9.280 Å, b = 10.574 Å, c = 12.228 Å, β = 102.73 °
Sb ×2 at 0.5253 0.2500 0.8799; neighbours 6 Cl at 2.33–2.42 Å
Sb ×2 at 0.1617 0.2500 0.3253; neighbours 6 Cl at 2.34–2.41 Å
Se ×2 at 0.8804 0.7500 0.1815; neighbours 3 Cl at 2.13 Å
Se ×2 at 0.5698 0.2500 0.3815; neighbours 3 Cl at 2.12 Å
Cl ×4 at 0.9932 0.5961 0.1249; neighbours 1 Se at 2.13 Å
Cl ×2 at 0.6705 0.7500 0.4940; neighbours 1 Sb at 2.41 Å
Cl ×4 at 0.6867 0.9088 0.7323; neighbours 1 Sb at 2.39 Å
Cl ×2 at 0.9942 0.7500 0.8537; neighbours 1 Sb at 2.34 Å
Cl ×4 at 0.9764 0.9093 0.6111; neighbours 1 Sb at 2.35 Å
Cl ×2 at 0.6307 0.7500 0.9869; neighbours 1 Sb at 2.41 Å
Cl ×4 at 0.6382 0.5921 0.2240; neighbours 1 Sb at 2.42 Å
Cl ×2 at 0.3415 0.7500 0.2622; neighbours 1 Sb at 2.34 Å
Cl ×4 at 0.3290 0.5912 0.0193; neighbours 1 Sb at 2.33 Å
Cl ×2 at 0.0084 0.2500 0.6460; neighbours 1 Se at 2.13 Å
Cl ×2 at 0.3183 0.7500 0.7522; neighbours 1 Se at 2.12 Å
Cl ×4 at 0.3199 0.9037 0.5223; neighbours 1 Se at 2.13 Å
Volume 292.6 Å³ per formula unit, formation energy -691 kJ/mol

---

### SnS2O6F2
Space group P2_1/c (No. 14), 44 atoms in the conventional cell
Cell: a = 5.169 Å, b = 9.528 Å, c = 13.809 Å, β = 110.60 °
Sn ×4 at 0.0161 0.1919 0.6762; neighbours 6 O at 2.30–2.71 Å
S ×4 at 0.8353 0.8128 0.5632; neighbours 3 O at 1.43–1.44 Å, 1 F at 1.56 Å
S ×4 at 0.4562 0.0161 0.1909; neighbours 3 O at 1.42–1.46 Å, 1 F at 1.54 Å
O ×4 at 0.1778 0.2411 0.5360; neighbours 1 S at 1.44 Å, 1 Sn at 2.41 Å
O ×4 at 0.0017 0.9351 0.5979; neighbours 1 S at 1.43 Å, 1 Sn at 2.67 Å
O ×4 at 0.1272 0.2039 0.8604; neighbours 1 S at 1.44 Å, 1 Sn at 2.41 Å
O ×4 at 0.7440 0.5979 0.2817; neighbours 1 S at 1.45 Å, 1 Sn at 2.32 Å
O ×4 at 0.4613 0.1073 0.7427; neighbours 1 S at 1.46 Å, 1 Sn at 2.30 Å
O ×4 at 0.3239 0.9092 0.8246; neighbours 1 S at 1.42 Å, 1 Sn at 2.71 Å
F ×4 at 0.4676 0.3632 0.9578; neighbours 1 S at 1.56 Å
F ×4 at 0.7122 0.4532 0.4157; neighbours 1 S at 1.54 Å
Volume 159.2 Å³ per formula unit, formation energy -1746 kJ/mol

---

### Mg3Cr
Space group Pnma (No. 62), 16 atoms in the conventional cell
Cell: a = 8.760 Å, b = 4.809 Å, c = 8.140 Å
Mg ×4 at 0.8549 0.7500 0.2332; neighbours 3 Cr at 2.85–2.90 Å, 7 Mg at 3.03–3.25 Å
Mg ×4 at 0.5897 0.7500 0.9654; neighbours 8 Mg at 2.93–3.20 Å, 3 Cr at 2.96–3.12 Å
Mg ×4 at 0.0876 0.2500 0.1337; neighbours 4 Cr at 2.88–3.15 Å, 5 Mg at 2.94–3.25 Å
Cr ×4 at 0.7657 0.2500 0.0591; neighbours 10 Mg at 2.85–3.15 Å
Volume 85.7 Å³ per formula unit, formation energy 114 kJ/mol

---

### CeAu2Sn
Space group Fm-3m (No. 225), 16 atoms in the conventional cell
Cell: a = 7.060 Å
Ce ×4 at 0.0000 0.0000 0.0000; neighbours 8 Au at 3.06 Å, 6 Sn at 3.53 Å, 12 Ce at 4.99 Å
Sn ×4 at 0.0000 0.0000 0.5000; neighbours 8 Au at 3.06 Å, 6 Ce at 3.53 Å
Au ×8 at 0.2500 0.7500 0.7500; neighbours 4 Sn at 3.06 Å, 4 Ce at 3.06 Å
Volume 88.0 Å³ per formula unit, formation energy -267 kJ/mol
Same arrangement of atoms: MgSmAu2, YbSmPd2

---

### Eu2Mn2O7
Space group Fd-3m (No. 227), 88 atoms in the conventional cell, origin choice 2
Cell: a = 9.985 Å
Eu ×16 at 0.7500 0.5000 0.7500; neighbours 8 O at 2.16–2.47 Å
Mn ×16 at 0.5000 0.0000 0.5000; neighbours 6 O at 1.92 Å
O ×48 at 0.5766 0.8750 0.3750; neighbours 2 Mn at 1.92 Å, 2 Eu at 2.47 Å
O ×8 at 0.8750 0.8750 0.3750; neighbours 4 Eu at 2.16 Å
Volume 124.4 Å³ per formula unit, formation energy -2825 kJ/mol
Same arrangement of atoms: Ho2Mn2O7, Ho2Pt2O7, Ni2Y2O7, Sc2V2O7

---

### MgVO2F
Space group Cm (No. 8), 10 atoms in the conventional cell
Cell: a = 10.584 Å, b = 3.598 Å, c = 3.964 Å, β = 109.39 °
Mg ×2 at 0.3640 0.0000 0.4324; neighbours 1 F at 1.90 Å, 4 O at 1.98–2.05 Å
V ×2 at 0.9851 0.0000 0.0320; neighbours 1 F at 1.90 Å, 4 O at 1.94–2.07 Å
O ×2 at 0.4475 0.5000 0.5127; neighbours 2 V at 1.96–2.07 Å, 2 Mg at 1.98 Å
O ×2 at 0.4115 0.0000 0.9773; neighbours 2 V at 1.94 Å, 2 Mg at 2.03–2.05 Å
F ×2 at 0.1736 0.0000 0.2583; neighbours 1 V at 1.90 Å, 1 Mg at 1.90 Å
Volume 71.2 Å³ per formula unit, formation energy -1355 kJ/mol

---

### Cd3B2O6
Space group Pnnm (No. 58), 22 atoms in the conventional cell
Cell: a = 4.761 Å, b = 5.937 Å, c = 8.986 Å
Cd ×4 at 0.0000 0.5000 0.6889; neighbours 6 O at 2.24–2.35 Å
Cd ×2 at 0.5000 0.5000 0.0000; neighbours 6 O at 2.27–2.31 Å
B ×4 at 0.0357 0.2402 0.0000; neighbours 3 O at 1.37–1.39 Å
O ×8 at 0.3183 0.7829 0.3688; neighbours 1 B at 1.39 Å, 3 Cd at 2.24–2.32 Å
O ×4 at 0.7423 0.6793 0.5000; neighbours 1 B at 1.37 Å, 3 Cd at 2.27–2.35 Å
Volume 127.0 Å³ per formula unit, formation energy -2142 kJ/mol

---

### Na24In5O15
Space group I-43m (No. 217), 88 atoms in the conventional cell
Cell: a = 11.058 Å
Na ×24 at 0.4144 0.1327 0.8673; neighbours 4 O at 2.23–2.40 Å
Na ×24 at 0.8908 0.1092 0.6739; neighbours 4 O at 2.46–2.57 Å
In ×8 at 0.3573 0.3573 0.3573; neighbours 3 O at 2.12 Å, 1 In at 2.73 Å
In ×2 at 0.5000 0.5000 0.5000; neighbours 4 In at 2.73 Å
O ×24 at 0.7607 0.7607 0.4517; neighbours 1 In at 2.12 Å, 6 Na at 2.23–2.52 Å
O ×6 at 0.0000 0.5000 0.5000; neighbours 8 Na at 2.28–2.57 Å
Volume 676.1 Å³ per formula unit, formation energy -6022 kJ/mol

---

# Solid-state reactions, energies at 0 K

2 Sb2Se3 + 3 EuSe = Eu3Sb4Se9
Formation energies (kJ/mol): Sb2Se3 -134.2; EuSe -456.5; Eu3Sb4Se9 -1661.5.
ΔE = 1×(-1661.5) − 2×(-134.2) − 3×(-456.5) ≈ -24 ± 50 kJ/mol

Ca3N2 + CrN = Ca3CrN3
Formation energies (kJ/mol): Ca3N2 -406.8; CrN -116.8; Ca3CrN3 -632.3.
ΔE = 1×(-632.3) − 1×(-406.8) − 1×(-116.8) ≈ -109 ± 20 kJ/mol

CsCl + EuCl2 = CsEuCl3
Formation energies (kJ/mol): CsCl -443.9; EuCl2 -825.5; CsEuCl3 -1271.3.
ΔE = 1×(-1271.3) − 1×(-443.9) − 1×(-825.5) ≈ -2 ± 4 kJ/mol

2 LiF + 5 CuF2 = Li2Cu5F12
Formation energies (kJ/mol): LiF -619.85; CuF2 -540.15; Li2Cu5F12 -3873.61.
ΔE = 1×(-3873.61) − 2×(-619.85) − 5×(-540.15) ≈ 67 ± 13 kJ/mol

2 Na2O + TeO3 = Na4TeO5
Formation energies (kJ/mol): Na2O -414; TeO3 -383; Na4TeO5 -1714.
ΔE = 1×(-1714) − 2×(-414) − 1×(-383) = -503 ± 30 kJ/mol

4 ZnO + V2O5 = Zn4V2O9
Formation energies (kJ/mol): ZnO -352.3; V2O5 -1569.9; Zn4V2O9 -3010.5.
ΔE = 1×(-3010.5) − 4×(-352.3) − 1×(-1569.9) ≈ -31 ± 20 kJ/mol

---

# Isostructural X3SbSe3, X = Na, K, Rb and Cs, P2_13 (No. 198) (±0.7 kcal/mol per atom)

compound	a (Å)	volume per formula unit (Å³)	formation energy (kcal/mol)
Na3SbSe3	8.926	177.8	-159
K3SbSe3	9.690	227.4	-178
Rb3SbSe3	10.048	253.6	-179
Cs3SbSe3	10.474	287.3	-185

---

# Cu3SbSe4 polymorphs (±1.2 kcal/mol)

1) I-42m, 177.9 Å³ per formula unit, relative energy 0.0 kcal/mol
   Cu: 4 Se at 2.40 Å
   Cu: 4 Se at 2.42 Å
   Sb: 4 Se at 2.54 Å
   Se: 3 Cu at 2.40–2.42 Å, 1 Sb at 2.54 Å
2) Cm, 171.3 Å³ per formula unit, relative energy 16.9 kcal/mol
   Cu: 4 Se at 2.32–2.44 Å
   Cu: 4 Se at 2.37 Å
   Cu: 4 Se at 2.34–2.47 Å
   Sb: 6 Se at 2.76–2.96 Å
   Se: 4 Cu at 2.32–2.37 Å
   Se: 4 Cu at 2.34–2.37 Å
   Se: 1 Cu at 2.47 Å, 3 Sb at 2.76 Å
   Se: 3 Cu at 2.44 Å, 3 Sb at 2.96 Å

---

# Mixtures of solids and their lowest-energy products at 0 K

2 Sb2Se3 + 19 IrSe2 ⟶ 5 Ir3Se8 + 4 IrSbSe
Formation energies (kJ/mol): Sb2Se3 -134; IrSe2 -112; Ir3Se8 -373; IrSbSe -161.
ΔE = 5×(-373) + 4×(-161) − 2×(-134) − 19×(-112) = -113 ± 120 kJ/mol

3 ScF3 + RbF ⟶ RbSc3F10
Formation energies (kJ/mol): ScF3 -1652.7; RbF -557.6; RbSc3F10 -5589.3.
ΔE = 1×(-5589.3) − 3×(-1652.7) − 1×(-557.6) ≈ -74 ± 10 kJ/mol

SbF5 + NbF5 ⟶ NbSbF10
Formation energies (kJ/mol): SbF5 -1347; NbF5 -1830; NbSbF10 -3192.
ΔE = 1×(-3192) − 1×(-1347) − 1×(-1830) = -15 ± 8 kJ/mol

LiCl + Au: no products of lower energy found

MnSe + Sr ⟶ Mn + SrSe
Formation energies (kJ/mol): MnSe -184.8; Sr 0.0; Mn 0.0; SrSe -459.5.
ΔE = 1×(0.0) + 1×(-459.5) − 1×(-184.8) − 1×(0.0) ≈ -275 ± 11 kJ/mol

2 H2Se + Ti ⟶ 2 H2 + TiSe2
Formation energies (kJ/mol): H2Se 1; Ti 0; H2 0; TiSe2 -356.
ΔE = 2×(0) + 1×(-356) − 2×(1) − 1×(0) = -358 ± 40 kJ/mol

IrS2 + ThS2: no products of lower energy found

RhI3 + GaI3: no products of lower energy found

---

Sb2Se3 + 3 Hg = 2 Sb + 3 HgSe
Formation energies (eV): Sb2Se3 -1.39; Hg 0.00; Sb 0.00; HgSe -0.55.
ΔE = 2×(0.00) + 3×(-0.55) − 1×(-1.39) − 3×(0.00) = -0.26 ± 0.3 eV

BaTe + Zn: no products of lower energy found

Bi2Te3 + Al2Te3: no products of lower energy found